Solid-state reactions, energies at 0 K (computed, from a machine-learned potential)

2 Rb2Se + HfI4 → 4 RbI + HfSe2
Formation energies (kJ/mol): Rb2Se -361.6; HfI4 -496.3; RbI -333.5; HfSe2 -444.5.
ΔE = 4×(-333.5) + 1×(-444.5) − 2×(-361.6) − 1×(-496.3) ≈ -559 ± 30 kJ/mol

2 Li2S + HfF4 → 4 LiF + HfS2
Formation energies (kJ/mol): Li2S -447.1; HfF4 -1941.1; LiF -619.8; HfS2 -515.1.
ΔE = 4×(-619.8) + 1×(-515.1) − 2×(-447.1) − 1×(-1941.1) ≈ -159 ± 20 kJ/mol

3 SrF2 + 2 ScI3 → 3 SrI2 + 2 ScF3
Formation energies (kJ/mol): SrF2 -1231.8726; ScI3 -501.3030; SrI2 -567.7940; ScF3 -1652.6741.
ΔE = 3×(-567.7940) + 2×(-1652.6741) − 3×(-1231.8726) − 2×(-501.3030) ≈ -311 ± 12 kJ/mol